# Relaxed crystal structures (computed, machine-learned potential, ±0.03 eV/atom)

### NaCrS2O20
Space group P1 (No. 1), 96 atoms in the conventional cell
Cell: a = 11.065 Å, b = 11.530 Å, c = 11.946 Å, α = 94.75 °, β = 94.11 °, γ = 91.27 °
Na: neighbours 5 to 7 O at 2.19–3.04 Å
Cr: neighbours 4 to 6 O at 1.57–2.41 Å
S: neighbours 3 to 4 O at 1.41–1.62 Å
O: neighbours 0 to 1 S at 1.41–1.62 Å, 0 to 1 Na at 2.19–3.04 Å, 0 to 1 Cr at 1.57–2.41 Å, 0 to 1 O at 1.20–1.43 Å
Volume 378.6 Å³ per formula unit, formation energy −0.756 eV/atom

### NaCrSi2O6
Space group C2/c (No. 15), 40 atoms in the conventional cell
Cell: a = 9.548 Å, b = 8.675 Å, c = 5.255 Å, β = 107.57 °
Na ×4 at 0.0000 0.2999 0.7500
Cr ×4 at 0.0000 0.9079 0.7500
Si ×8 at 0.2073 0.5918 0.7649
O ×8 at 0.1464 0.5098 0.9900
O ×8 at 0.1397 0.7596 0.6948
O ×8 at 0.3864 0.4203 0.3627
Volume 103.7 Å³ per formula unit, formation energy −2.873 eV/atom

# Isostructural NaCrR2, R = O, S and Se, R-3m (No. 166)

| compound | a (Å) | c (Å) | R–Cr distance (Å) | energy of formation (eV/atom) |
| --- | --- | --- | --- | --- |
| NaCrO2 | 2.969 | 15.837 | 2.01 | -2.270 |
| NaCrS2 | 3.547 | 19.300 | 2.43 | -1.192 |
| NaCrSe2 | 3.725 | 20.226 | 2.55 | -1.032 |